# Crystal structures (computed, machine-learned potential, ±0.7 kcal/mol per atom)

Co3TiO8
Space group P6_3mc (No. 186), 24 atoms in the conventional cell
Cell: a = 5.576 Å, c = 8.780 Å
Ti ×2 at 0.6667 0.3333 0.9955; neighbours 6 O at 1.89–2.03 Å
Co ×6 at 0.8321 0.6643 0.7129; neighbours 6 O at 1.85–1.88 Å
O ×6 at 0.8367 0.6735 0.1019; neighbours 2 Co at 1.87 Å, 1 Ti at 1.89 Å
O ×6 at 0.5178 0.4822 0.8318; neighbours 2 Co at 1.85 Å, 1 Ti at 2.03 Å
O ×2 at 0.6667 0.3333 0.6019; neighbours 3 Co at 1.87 Å
O ×2 at 0.0000 0.0000 0.8205; neighbours 3 Co at 1.88 Å
Volume 118.2 Å³ per formula unit, formation energy -402 kcal/mol
Same arrangement of atoms: Co3MnO8, Co3NiO8, Co3TeO8, Co3VO8

---

W3Te2S4
Space group P3m1 (No. 156), 9 atoms in the conventional cell
Cell: a = 3.262 Å, c = 28.200 Å
Te ×1 at 0.0000 0.0000 0.5086; neighbours 3 W at 2.68 Å, 6 Te at 3.26 Å
Te ×1 at 0.0000 0.0000 0.6439; neighbours 3 W at 2.68 Å, 6 Te at 3.26 Å
W ×1 at 0.6667 0.3333 0.1244; neighbours 6 S at 2.43 Å
W ×1 at 0.6667 0.3333 0.5763; neighbours 6 Te at 2.68 Å, 6 W at 3.26 Å
W ×1 at 0.0000 0.0000 0.3402; neighbours 6 S at 2.43 Å
S ×1 at 0.6667 0.3333 0.3946; neighbours 3 W at 2.43 Å
S ×1 at 0.0000 0.0000 0.0701; neighbours 3 W at 2.43 Å
S ×1 at 0.0000 0.0000 0.1788; neighbours 3 W at 2.43 Å
S ×1 at 0.6667 0.3333 0.2858; neighbours 3 W at 2.43 Å
Volume 259.8 Å³ per formula unit, formation energy -112 kcal/mol

---

BaLaMnRuO6
Space group I-4 (No. 82), 20 atoms in the conventional cell
Cell: a = 5.491 Å, c = 8.241 Å
Ba ×2 at 0.5000 0.0000 0.7500; neighbours 12 O at 2.70–3.01 Å
La ×2 at 0.0000 0.5000 0.7500; neighbours 12 O at 2.48–3.19 Å
Mn ×2 at 0.0000 0.0000 0.5000; neighbours 6 O at 1.94–2.18 Å
Ru ×2 at 0.0000 0.0000 0.0000; neighbours 6 O at 1.94–2.03 Å
O ×8 at 0.8038 0.2923 0.5165; neighbours 1 Mn at 1.94 Å, 1 Ru at 2.03 Å, 2 La at 2.48–3.19 Å, 2 Ba at 2.70–3.01 Å
O ×4 at 0.0000 0.0000 0.7641; neighbours 1 Ru at 1.94 Å, 1 Mn at 2.18 Å, 2 Ba at 2.75 Å, 2 La at 2.75 Å
Volume 124.2 Å³ per formula unit, formation energy -565 kcal/mol

* * *

# Crystal structures (±5 kJ/mol per atom)

Zn3Mn6SiAs2O20
Space group P-1 (No. 2), 128 atoms in the conventional cell
Cell: a = 8.349 Å, b = 11.266 Å, c = 15.340 Å, α = 90.80 °, β = 105.71 °, γ = 90.08 °
Mn: neighbours 6 O at 1.76–2.44 Å, 0 to 1 Mn at 2.79 Å
Zn: neighbours 4 O at 1.89–2.08 Å
Si: neighbours 4 O at 1.61–1.64 Å
As: neighbours 4 O at 1.64–1.73 Å
O: neighbours 0 to 1 Si at 1.61–1.64 Å, 0 to 1 Zn at 1.89–2.08 Å, 1 to 3 Mn at 1.76–2.44 Å, 0 to 1 As at 1.64–1.73 Å
Volume 347.2 Å³ per formula unit, formation energy -5853 kJ/mol

LiAg2F4
Space group Cc (No. 9), 28 atoms in the conventional cell
Cell: a = 7.015 Å, b = 8.658 Å, c = 6.754 Å, β = 98.16 °
Li ×4 at 0.2351 0.7594 0.0625; neighbours 4 F at 1.85–1.92 Å
Ag ×4 at 0.5024 0.5215 0.2395; neighbours 4 F at 2.04–2.09 Å
Ag ×4 at 0.5009 0.9722 0.7643; neighbours 5 F at 2.30–2.60 Å
F ×4 at 0.7682 0.0458 0.0130; neighbours 1 Li at 1.90 Å, 2 Ag at 2.09–2.42 Å
F ×4 at 0.9706 0.7439 0.7472; neighbours 1 Li at 1.92 Å, 2 Ag at 2.04–2.36 Å
F ×4 at 0.0369 0.7877 0.2133; neighbours 1 Li at 1.85 Å, 2 Ag at 2.05–2.30 Å
F ×4 at 0.7379 0.5397 0.4647; neighbours 1 Li at 1.86 Å, 3 Ag at 2.09–2.60 Å
Volume 101.5 Å³ per formula unit, formation energy -1103 kJ/mol

Ba3Co3Y4O15
Space group P2_1/c (No. 14), 100 atoms in the conventional cell
Cell: a = 5.623 Å, b = 11.848 Å, c = 21.825 Å, β = 104.81 °
Ba ×4 at 0.7753 0.8925 0.0218; neighbours 11 O at 2.67–3.01 Å
Ba ×4 at 0.4388 0.8832 0.6841; neighbours 11 O at 2.59–3.20 Å
Ba ×4 at 0.1108 0.8998 0.3574; neighbours 11 O at 2.62–3.33 Å
Y ×4 at 0.0377 0.3051 0.2925; neighbours 7 O at 2.24–2.38 Å
Y ×4 at 0.3797 0.3059 0.6334; neighbours 7 O at 2.26–2.55 Å
Y ×4 at 0.6239 0.0860 0.8750; neighbours 7 O at 2.25–2.42 Å
Y ×4 at 0.2893 0.0646 0.5362; neighbours 7 O at 2.22–2.53 Å
Co ×4 at 0.8523 0.6584 0.0984; neighbours 5 O at 1.75–1.94 Å
Co ×4 at 0.5217 0.6415 0.7687; neighbours 5 O at 1.82–1.87 Å
Co ×4 at 0.1908 0.6578 0.4379; neighbours 5 O at 1.79–1.93 Å
O ×4 at 0.3113 0.4349 0.2796; neighbours 1 Co at 1.82 Å, 2 Y at 2.24–2.37 Å, 2 Ba at 3.20–3.33 Å
O ×4 at 0.9708 0.4314 0.9422; neighbours 1 Co at 1.83 Å, 2 Y at 2.28–2.35 Å, 2 Ba at 2.97–3.16 Å
O ×4 at 0.5988 0.4393 0.5949; neighbours 1 Co at 1.91 Å, 2 Y at 2.29–2.33 Å, 2 Ba at 2.88–2.91 Å
O ×4 at 0.5933 0.5601 0.0601; neighbours 1 Co at 1.88 Å, 2 Y at 2.22–2.36 Å, 2 Ba at 2.84–3.12 Å
O ×4 at 0.2575 0.5623 0.7234; neighbours 1 Co at 1.82 Å, 2 Y at 2.25–2.42 Å, 2 Ba at 3.12–3.27 Å
O ×4 at 0.9124 0.5597 0.4051; neighbours 1 Co at 1.93 Å, 2 Y at 2.29–2.34 Å, 2 Ba at 2.85–2.90 Å
O ×4 at 0.6937 0.2462 0.2193; neighbours 1 Co at 1.86 Å, 2 Y at 2.28–2.31 Å, 2 Ba at 2.85–2.87 Å
O ×4 at 0.3516 0.2285 0.8822; neighbours 1 Co at 1.88 Å, 2 Y at 2.31 Å, 2 Ba at 2.78 Å
O ×4 at 0.0517 0.2298 0.5637; neighbours 1 Co at 1.90 Å, 2 Y at 2.26–2.53 Å, 2 Ba at 2.64–3.01 Å
O ×4 at 0.1059 0.7731 0.1217; neighbours 1 Co at 1.94 Å, 2 Y at 2.25 Å, 2 Ba at 2.74–2.85 Å
O ×4 at 0.7586 0.7551 0.7796; neighbours 1 Co at 1.87 Å, 2 Y at 2.28–2.31 Å, 2 Ba at 2.82–2.91 Å
O ×4 at 0.4327 0.7710 0.4368; neighbours 1 Co at 1.91 Å, 2 Y at 2.26–2.47 Å, 2 Ba at 2.65–3.01 Å
O ×4 at 0.0650 0.1120 0.3227; neighbours 1 Co at 1.75 Å, 1 Y at 2.38 Å, 3 Ba at 2.62–2.83 Å
O ×4 at 0.7299 0.1062 0.9822; neighbours 1 Co at 1.79 Å, 1 Y at 2.27 Å, 3 Ba at 2.67–2.82 Å
O ×4 at 0.3904 0.0921 0.6473; neighbours 1 Co at 1.87 Å, 2 Y at 2.37–2.55 Å, 3 Ba at 2.59–2.83 Å
Volume 351.4 Å³ per formula unit, formation energy -6225 kJ/mol

ZnCoO3
Space group R-3 (No. 148), 30 atoms in the conventional cell
Cell: a = 4.896 Å, c = 13.573 Å
Zn ×6 at 0.3333 0.6667 0.0334; neighbours 6 O at 1.98–2.24 Å
Co ×6 at 0.0000 0.0000 0.1606; neighbours 6 O at 1.86 Å
O ×18 at 0.9534 0.3020 0.0900; neighbours 2 Co at 1.86 Å, 2 Zn at 1.98–2.24 Å
Volume 46.9 Å³ per formula unit, formation energy -615 kJ/mol

Tl2FeH12S2O14
Space group P2_1/c (No. 14), 62 atoms in the conventional cell
Cell: a = 6.206 Å, b = 12.314 Å, c = 9.162 Å, β = 105.67 °
Tl ×4 at 0.1502 0.1502 0.8685; neighbours 7 O at 2.75–3.13 Å
Fe ×2 at 0.5000 0.5000 0.0000; neighbours 6 O at 2.07–2.15 Å
H ×4 at 0.1733 0.4075 0.7806; neighbours 1 O at 0.98 Å
H ×4 at 0.4023 0.3760 0.7482; neighbours 1 O at 0.98 Å
H ×4 at 0.5717 0.4001 0.2729; neighbours 1 O at 0.98 Å
H ×4 at 0.5082 0.3089 0.1493; neighbours 1 O at 0.98 Å
H ×4 at 0.1576 0.5615 0.0982; neighbours 1 O at 0.98 Å
H ×4 at 0.1716 0.6462 0.9745; neighbours 1 O at 0.98 Å
S ×4 at 0.7656 0.3671 0.5924; neighbours 4 O at 1.47 Å
O ×4 at 0.9099 0.2732 0.5843; neighbours 1 S at 1.48 Å, 2 Tl at 2.94–3.03 Å
O ×4 at 0.7250 0.4320 0.4529; neighbours 1 S at 1.47 Å, 2 Tl at 3.11–3.13 Å
O ×4 at 0.8840 0.4363 0.7220; neighbours 1 S at 1.48 Å, 1 Tl at 2.75 Å
O ×4 at 0.5516 0.3285 0.6160; neighbours 1 S at 1.48 Å, 1 Tl at 2.89 Å
O ×4 at 0.3293 0.3881 0.8287; neighbours 2 H at 0.98 Å, 1 Fe at 2.14 Å
O ×4 at 0.4774 0.3843 0.1706; neighbours 2 H at 0.98 Å, 1 Fe at 2.15 Å, 1 Tl at 3.10 Å
O ×4 at 0.1975 0.5696 0.0026; neighbours 2 H at 0.98 Å, 1 Fe at 2.07 Å
Volume 337.1 Å³ per formula unit, formation energy -3859 kJ/mol

Tb2CI
Space group P6_3/mmc (No. 194), 8 atoms in the conventional cell
Cell: a = 3.755 Å, c = 14.616 Å
Tb ×4 at 0.6667 0.3333 0.0862; neighbours 3 C at 2.51 Å, 3 I at 3.23 Å
C ×2 at 0.0000 0.0000 0.5000; neighbours 6 Tb at 2.51 Å
I ×2 at 0.6667 0.3333 0.7500; neighbours 6 Tb at 3.23 Å
Volume 89.2 Å³ per formula unit, formation energy -370 kJ/mol